## Relaxed crystal structures (computed, ±5 kJ/mol per atom)

### ZrVCo
Space group Amm2 (No. 38), 24 atoms in the conventional cell
Cell: a = 8.104 Å, b = 5.106 Å, c = 8.801 Å
Zr ×4 at 0.3212 0.0000 0.6644; neighbours 4 Zr at 2.90–3.12 Å, 7 Co at 2.92–3.01 Å, 5 V at 2.97 Å
Zr ×4 at 0.1946 0.0000 0.3327; neighbours 5 Co at 2.86–3.00 Å, 7 V at 2.96–3.03 Å, 4 Zr at 3.09–3.15 Å
V ×4 at 0.0000 0.2461 0.5891; neighbours 2 Co at 2.51–2.58 Å, 4 V at 2.51–2.64 Å, 6 Zr at 2.96–3.03 Å
V ×4 at 0.2652 0.0000 0.9976; neighbours 4 Co at 2.43–2.58 Å, 3 V at 2.64–3.81 Å, 6 Zr at 2.97–3.00 Å
Co ×2 at 0.5000 0.0000 0.1708; neighbours 2 V at 2.44 Å, 4 Co at 2.47–2.62 Å, 6 Zr at 2.86–2.94 Å
Co ×4 at 0.5000 0.7566 0.4130; neighbours 2 V at 2.43 Å, 4 Co at 2.47–2.62 Å, 6 Zr at 2.86–2.93 Å
Co ×2 at 0.0000 0.0000 0.8356; neighbours 6 V at 2.51–2.58 Å, 6 Zr at 3.00 Å
Volume 45.5 Å³ per formula unit, formation energy -75 kJ/mol

### ZrVCo
Space group Amm2 (No. 38), 24 atoms in the conventional cell
Cell: a = 8.329 Å, b = 5.128 Å, c = 8.540 Å
Zr ×4 at 0.1822 0.0000 0.6714; neighbours 7 Co at 2.84–2.99 Å, 5 V at 2.98–3.02 Å, 4 Zr at 3.03–3.09 Å
Zr ×4 at 0.3022 0.0000 0.3364; neighbours 5 Co at 2.88–2.97 Å, 7 V at 2.96–3.05 Å, 4 Zr at 3.03–3.30 Å
V ×2 at 0.0000 0.0000 0.1547; neighbours 6 Co at 2.43–2.51 Å, 6 Zr at 2.96–2.98 Å
V ×4 at 0.5000 0.7533 0.5878; neighbours 4 V at 2.44–2.60 Å, 2 Co at 2.58 Å, 6 Zr at 2.99–3.02 Å
V ×2 at 0.5000 0.0000 0.8315; neighbours 4 V at 2.44–2.55 Å, 2 Co at 2.57 Å, 6 Zr at 2.98–3.05 Å
Co ×4 at 0.2475 0.0000 0.0034; neighbours 4 V at 2.43–2.58 Å, 2 Co at 2.57 Å, 6 Zr at 2.88–2.99 Å
Co ×4 at 0.0000 0.2469 0.4084; neighbours 2 V at 2.47–2.51 Å, 4 Co at 2.53–2.60 Å, 6 Zr at 2.84–2.99 Å
Volume 45.6 Å³ per formula unit, formation energy -69 kJ/mol

### Zr2VCo3
Space group R-3m (No. 166), 18 atoms in the conventional cell
Cell: a = 5.085 Å, c = 11.566 Å
Zr ×6 at 0.6667 0.3333 0.7062; neighbours 9 Co at 2.80–2.94 Å, 4 Zr at 2.94–3.07 Å, 3 V at 2.97 Å
V ×3 at 0.3333 0.6667 0.6667; neighbours 6 Co at 2.42 Å, 6 Zr at 2.97 Å
Co ×9 at 0.0000 0.5000 0.5000; neighbours 2 V at 2.42 Å, 4 Co at 2.54 Å, 6 Zr at 2.80–2.94 Å
Volume 86.3 Å³ per formula unit, formation energy -201 kJ/mol

### W6Co7
Space group R-3m (No. 166), 39 atoms in the conventional cell
Cell: a = 4.731 Å, c = 25.485 Å
Co ×3 at 0.6667 0.3333 0.3333; neighbours 6 Co at 2.39 Å, 6 W at 2.75 Å
Co ×18 at 0.8330 0.6660 0.0767; neighbours 5 Co at 2.36–2.39 Å, 7 W at 2.58–2.85 Å
W ×6 at 0.6667 0.3333 0.1674; neighbours 6 Co at 2.65–2.68 Å, 9 W at 2.73–3.01 Å
W ×6 at 0.3333 0.6667 0.3193; neighbours 4 W at 2.64–2.82 Å, 12 Co at 2.68–2.85 Å
W ×6 at 0.3333 0.6667 0.2159; neighbours 8 W at 2.51–3.01 Å, 6 Co at 2.58 Å
Volume 164.6 Å³ per formula unit, formation energy -11 kJ/mol

### WCo4
Space group R-3m (No. 166), 15 atoms in the conventional cell
Cell: a = 2.608 Å, c = 30.895 Å
Co ×6 at 0.6667 0.3333 0.9286; neighbours 9 Co at 2.47–2.61 Å, 6 W at 2.67–3.73 Å
Co ×6 at 0.3333 0.6667 0.8653; neighbours 12 Co at 2.47–2.61 Å
W ×3 at 0.3333 0.6667 0.6667; neighbours 6 W at 2.61 Å, 12 Co at 2.67–3.73 Å
Volume 60.7 Å³ per formula unit, formation energy 101 kJ/mol

### W3Co
Space group Pm-3m (No. 221), 4 atoms in the conventional cell
Cell: a = 3.878 Å
Co ×1 at 0.5000 0.5000 0.5000; neighbours 12 W at 2.74 Å
W ×3 at 0.5000 0.0000 0.0000; neighbours 14 W at 2.74–3.88 Å, 4 Co at 2.74 Å
Volume 58.3 Å³ per formula unit, formation energy 108 kJ/mol